Relaxed crystal structures (calculated, from a machine-learned potential, ±3 kJ/mol per atom)

### Mn3BiC15O15
Space group P2_1/c (No. 14), 136 atoms in the conventional cell
Cell: a = 6.544 Å, b = 16.914 Å, c = 19.442 Å, β = 100.02 °
Mn ×4 at 0.2015 0.8171 0.6122
Mn ×4 at 0.2231 0.9565 0.1366
Mn ×4 at 0.3249 0.8015 0.3384
Bi ×4 at 0.0891 0.8109 0.1963
C ×4 at 0.5389 0.7633 0.2969
C ×4 at 0.2045 0.7022 0.3401
C ×4 at 0.9170 0.3447 0.1401
C ×4 at 0.3185 0.8705 0.6926
C ×4 at 0.1299 0.5061 0.7152
C ×4 at 0.2686 0.8947 0.5545
C ×4 at 0.7113 0.5560 0.3889
C ×4 at 0.4691 0.7102 0.9264
C ×4 at 0.9506 0.9542 0.0906
C ×4 at 0.9254 0.2431 0.4626
C ×4 at 0.3012 0.9115 0.0582
C ×4 at 0.5714 0.4033 0.1614
C ×4 at 0.5570 0.2591 0.8827
C ×4 at 0.0579 0.1413 0.3817
C ×4 at 0.4858 0.9345 0.1851
O ×4 at 0.7823 0.8850 0.6195
O ×4 at 0.0661 0.0175 0.2622
O ×4 at 0.2173 0.0472 0.9382
O ×4 at 0.6063 0.0957 0.2587
O ×4 at 0.4081 0.2231 0.8803
O ×4 at 0.0641 0.3715 0.1256
O ×4 at 0.1283 0.6422 0.3447
O ×4 at 0.3332 0.1185 0.0969
O ×4 at 0.5671 0.7843 0.4810
O ×4 at 0.6513 0.9223 0.2132
O ×4 at 0.6915 0.4420 0.9830
O ×4 at 0.4940 0.5340 0.8444
O ×4 at 0.9965 0.7779 0.9896
O ×4 at 0.3229 0.2606 0.7255
O ×4 at 0.3488 0.6129 0.5086
Volume 529.8 Å³ per formula unit, formation energy -2577 kJ/mol

---

### MgMn6O7F5
Space group P1 (No. 1), 19 atoms in the conventional cell
Cell: a = 5.222 Å, b = 5.672 Å, c = 7.486 Å, α = 82.54 °, β = 82.89 °, γ = 79.90 °
Mg ×1 at 0.0070 0.6471 0.8363
Mn ×1 at 0.5068 0.5179 0.0121
Mn ×1 at 0.5102 0.8363 0.6586
Mn ×1 at 0.5004 0.1656 0.3303
Mn ×1 at 0.9496 0.2716 0.6299
Mn ×1 at 0.0008 0.6732 0.3252
Mn ×1 at 0.0135 0.0283 0.0221
O ×1 at 0.8746 0.7453 0.0953
O ×1 at 0.6976 0.2214 0.0980
O ×1 at 0.6943 0.5354 0.7756
O ×1 at 0.7123 0.8789 0.4312
O ×1 at 0.3199 0.1207 0.5636
O ×1 at 0.3043 0.4708 0.2357
O ×1 at 0.2972 0.8036 0.8915
F ×1 at 0.7849 0.3863 0.4054
F ×1 at 0.8178 0.9801 0.7721
F ×1 at 0.1366 0.6191 0.5722
F ×1 at 0.2139 0.9763 0.2423
F ×1 at 0.1585 0.3097 0.9023
Volume 215.3 Å³ per formula unit, formation energy -4404 kJ/mol

---

### Li3Ni2P5O16
Space group P2/c (No. 13), 52 atoms in the conventional cell
Cell: a = 4.924 Å, b = 6.759 Å, c = 17.884 Å, β = 92.40 °
Li ×4 at 0.7628 0.3236 0.5333
Li ×2 at 0.0000 0.9883 0.7500
Ni ×4 at 0.7662 0.8233 0.5898
P ×4 at 0.7240 0.8750 0.4148
P ×4 at 0.7628 0.4660 0.3755
P ×2 at 0.5000 0.2395 0.2500
O ×4 at 0.8807 0.7928 0.4828
O ×4 at 0.5829 0.3741 0.4314
O ×4 at 0.4319 0.9209 0.4304
O ×4 at 0.0621 0.4501 0.3923
O ×4 at 0.1198 0.9744 0.6285
O ×4 at 0.3085 0.3123 0.6423
O ×4 at 0.6769 0.8734 0.6999
O ×4 at 0.3020 0.6164 0.7059
Volume 297.4 Å³ per formula unit, formation energy -5972 kJ/mol